# Relaxed crystal structures (computed, ±1.2 kcal/mol per atom)

SrAl2P2O8F2
Space group P2_12_12_1 (No. 19), 60 atoms in the conventional cell
Cell: a = 4.646 Å, b = 11.969 Å, c = 12.153 Å
Sr ×4 at 0.7473 0.9960 0.2368; neighbours 7 O at 2.45–2.73 Å
Al ×4 at 0.4940 0.3558 0.5020; neighbours 2 F at 1.80 Å, 4 O at 1.83–1.95 Å
Al ×4 at 0.7527 0.2498 0.8935; neighbours 2 F at 1.81 Å, 4 O at 1.86–1.89 Å
P ×4 at 0.0289 0.0342 0.9994; neighbours 4 O at 1.51–1.55 Å
P ×4 at 0.7543 0.2602 0.2833; neighbours 4 O at 1.53 Å
O ×4 at 0.3495 0.3379 0.6441; neighbours 1 P at 1.53 Å, 1 Al at 1.86 Å, 1 Sr at 2.50 Å
O ×4 at 0.0919 0.6052 0.5947; neighbours 1 P at 1.53 Å, 1 Al at 1.88 Å, 1 Sr at 2.49 Å
O ×4 at 0.4669 0.7062 0.2936; neighbours 1 P at 1.53 Å, 1 Al at 1.86 Å, 1 Sr at 2.73 Å
O ×4 at 0.3705 0.8580 0.1497; neighbours 1 P at 1.54 Å, 1 Al at 1.95 Å, 1 Sr at 2.63 Å
O ×4 at 0.5982 0.3956 0.8972; neighbours 1 P at 1.55 Å, 1 Al at 1.89 Å, 1 Sr at 2.64 Å
O ×4 at 0.7883 0.5258 0.0472; neighbours 1 P at 1.51 Å, 1 Al at 1.83 Å
O ×4 at 0.6980 0.0490 0.5409; neighbours 1 P at 1.54 Å, 1 Al at 1.86 Å, 1 Sr at 2.45 Å
O ×4 at 0.5122 0.1936 0.7812; neighbours 1 P at 1.54 Å, 1 Al at 1.89 Å, 1 Sr at 2.59 Å
F ×4 at 0.9834 0.2919 0.0064; neighbours 2 Al at 1.81 Å
F ×4 at 0.7864 0.2638 0.5385; neighbours 2 Al at 1.80 Å
Volume 168.9 Å³ per formula unit, formation energy -1143 kcal/mol

LiCr2P3O11
Space group C2 (No. 5), 68 atoms in the conventional cell
Cell: a = 11.406 Å, b = 8.454 Å, c = 8.718 Å, β = 114.41 °
Li ×4 at 0.3643 0.6097 0.6469; neighbours 5 O at 1.99–2.44 Å
Cr ×4 at 0.8753 0.7657 0.7121; neighbours 6 O at 1.91–2.05 Å
Cr ×4 at 0.8703 0.2481 0.2047; neighbours 6 O at 1.87–2.07 Å
P ×2 at 0.0000 0.0554 0.0000; neighbours 4 O at 1.52 Å
P ×4 at 0.1124 0.4425 0.4649; neighbours 4 O at 1.50–1.58 Å
P ×4 at 0.8896 0.5693 0.0387; neighbours 4 O at 1.49–1.59 Å
P ×2 at 0.0000 0.9613 0.5000; neighbours 4 O at 1.52 Å
O ×4 at 0.5761 0.4594 0.1595; neighbours 1 P at 1.53 Å, 1 Cr at 1.93 Å, 1 Li at 1.99 Å
O ×4 at 0.8092 0.5768 0.5566; neighbours 1 P at 1.50 Å, 1 Cr at 2.03 Å, 1 Li at 2.06 Å
O ×4 at 0.9017 0.1599 0.0280; neighbours 1 P at 1.52 Å, 1 Cr at 1.87 Å
O ×4 at 0.0644 0.0652 0.6551; neighbours 1 P at 1.52 Å, 1 Cr at 1.92 Å, 1 Li at 2.28 Å
O ×4 at 0.1875 0.4413 0.9298; neighbours 1 P at 1.49 Å, 1 Cr at 1.96 Å
O ×4 at 0.1890 0.6654 0.1230; neighbours 1 P at 1.55 Å, 2 Cr at 2.01–2.05 Å
O ×4 at 0.0447 0.6785 0.8134; neighbours 1 P at 1.51 Å, 1 Cr at 1.91 Å
O ×2 at 0.0000 0.4874 0.0000; neighbours 2 P at 1.59 Å
O ×4 at 0.9478 0.3308 0.6830; neighbours 1 P at 1.51 Å, 1 Cr at 2.02 Å, 1 Li at 2.06 Å
O ×4 at 0.1021 0.8624 0.4726; neighbours 1 P at 1.53 Å, 1 Cr at 1.92 Å, 1 Li at 2.44 Å
O ×4 at 0.1913 0.3459 0.6240; neighbours 1 P at 1.54 Å, 2 Cr at 2.03–2.07 Å
O ×2 at 0.0000 0.5210 0.5000; neighbours 2 P at 1.58 Å
Volume 191.4 Å³ per formula unit, formation energy -979 kcal/mol

SrB2O8
Space group P-1 (No. 2), 22 atoms in the conventional cell
Cell: a = 5.506 Å, b = 6.432 Å, c = 7.720 Å, α = 69.69 °, β = 69.88 °, γ = 70.14 °
Sr ×2 at 0.3189 0.1667 0.7490; neighbours 11 O at 2.49–3.08 Å
B ×2 at 0.0701 0.7998 0.7107; neighbours 4 O at 1.42–1.47 Å
B ×2 at 0.6080 0.5623 0.8064; neighbours 4 O at 1.45 Å
O ×2 at 0.9515 0.8533 0.8921; neighbours 1 B at 1.44 Å, 1 O at 1.54 Å, 2 Sr at 2.64–3.01 Å
O ×2 at 0.0607 0.6119 0.6579; neighbours 1 B at 1.42 Å, 1 O at 1.45 Å, 1 Sr at 2.69 Å
O ×2 at 0.3295 0.8520 0.6049; neighbours 1 O at 1.46 Å, 1 B at 1.47 Å, 2 Sr at 2.60–2.77 Å
O ×2 at 0.8701 0.0154 0.7090; neighbours 1 B at 1.45 Å, 1 O at 1.54 Å, 2 Sr at 2.79–3.08 Å
O ×2 at 0.4838 0.3684 0.8984; neighbours 1 O at 1.45 Å, 1 B at 1.47 Å, 1 Sr at 2.53 Å
O ×2 at 0.5592 0.6539 0.6160; neighbours 1 O at 1.46 Å, 1 B at 1.46 Å, 1 Sr at 2.59 Å
O ×2 at 0.8913 0.4656 0.7955; neighbours 1 O at 1.45 Å, 1 B at 1.45 Å, 1 Sr at 2.49 Å
O ×2 at 0.4847 0.7393 0.9091; neighbours 1 O at 1.45 Å, 1 B at 1.45 Å, 1 Sr at 2.57 Å
Volume 116.6 Å³ per formula unit, formation energy -406 kcal/mol

K3BAs2
Space group C2/c (No. 15), 24 atoms in the conventional cell
Cell: a = 9.572 Å, b = 8.986 Å, c = 9.057 Å, β = 111.40 °
K ×8 at 0.7001 0.5526 0.9820; neighbours 2 B at 3.07–3.35 Å, 5 As at 3.35–3.61 Å, 9 K at 3.50–4.63 Å
K ×4 at 0.0000 0.6458 0.7500; neighbours 1 B at 3.26 Å, 6 As at 3.39–3.80 Å, 8 K at 3.50–4.51 Å
B ×4 at 0.0000 0.7168 0.2500; neighbours 2 As at 1.87 Å, 5 K at 3.07–3.35 Å
As ×8 at 0.8650 0.7226 0.3563; neighbours 1 B at 1.87 Å, 8 K at 3.35–3.80 Å
Volume 181.3 Å³ per formula unit, formation energy -62 kcal/mol